# Crystal structures (calculated, machine-learned potential, ±3 kJ/mol per atom)

### K3Ce2N9O27
Space group P4_132 (No. 213), 164 atoms in the conventional cell
Cell: a = 13.451 Å
K ×12 at 0.6862 0.0638 0.8750; neighbours 10 O at 2.77–3.10 Å
Ce ×8 at 0.0488 0.0488 0.0488; neighbours 12 O at 2.58–2.73 Å
N ×24 at 0.1093 0.6609 0.1497; neighbours 3 O at 1.23–1.26 Å
N ×12 at 0.3750 0.9872 0.7628; neighbours 3 O at 1.24–1.28 Å
O ×24 at 0.6472 0.8191 0.3421; neighbours 1 N at 1.23 Å, 2 K at 2.77–2.87 Å
O ×24 at 0.8326 0.5725 0.7546; neighbours 1 N at 1.26 Å, 1 Ce at 2.58 Å, 1 K at 3.10 Å
O ×24 at 0.6111 0.9392 0.4441; neighbours 1 N at 1.26 Å, 1 Ce at 2.58 Å, 1 K at 2.88 Å
O ×12 at 0.5543 0.8043 0.6250; neighbours 1 N at 1.28 Å, 2 Ce at 2.62 Å
O ×24 at 0.2416 0.0920 0.0958; neighbours 1 N at 1.24 Å, 1 Ce at 2.73 Å, 1 K at 2.92 Å
Volume 608.4 Å³ per formula unit, formation energy -4189 kJ/mol

### K2CeN6O18
Space group P-3 (No. 147), 81 atoms in the conventional cell
Cell: a = 13.386 Å, c = 6.593 Å
K ×6 at 0.6761 0.6837 0.7187; neighbours 11 O at 2.73–3.45 Å
Ce ×2 at 0.6667 0.3333 0.9967; neighbours 12 O at 2.46–2.52 Å
Ce ×1 at 0.0000 0.0000 0.5000; neighbours 12 O at 2.50 Å
N ×6 at 0.8016 0.5289 0.7264; neighbours 3 O at 1.21–1.28 Å
N ×6 at 0.6160 0.4796 0.2559; neighbours 3 O at 1.21–1.28 Å
N ×6 at 0.1783 0.0058 0.2299; neighbours 3 O at 1.21–1.28 Å
O ×6 at 0.9325 0.8602 0.7894; neighbours 1 N at 1.27 Å, 1 Ce at 2.50 Å, 1 K at 3.08 Å
O ×6 at 0.7969 0.9292 0.6141; neighbours 1 N at 1.28 Å, 1 Ce at 2.51 Å, 2 K at 2.93–3.13 Å
O ×6 at 0.2484 0.4634 0.1142; neighbours 1 N at 1.28 Å, 1 Ce at 2.48 Å, 1 K at 2.85 Å
O ×6 at 0.2365 0.2511 0.8879; neighbours 1 N at 1.21 Å, 1 K at 2.80 Å
O ×6 at 0.8727 0.4500 0.1084; neighbours 1 N at 1.28 Å, 1 Ce at 2.51 Å, 1 K at 2.86 Å
O ×6 at 0.5319 0.2354 0.2783; neighbours 1 N at 1.26 Å, 1 Ce at 2.46 Å, 1 K at 3.45 Å
O ×6 at 0.4343 0.6362 0.2988; neighbours 1 N at 1.25 Å, 1 Ce at 2.52 Å
O ×6 at 0.4607 0.0560 0.3653; neighbours 1 N at 1.21 Å, 2 K at 2.87–3.40 Å
O ×6 at 0.2384 0.8473 0.3917; neighbours 1 N at 1.21 Å, 2 K at 2.73–3.01 Å
Volume 341.0 Å³ per formula unit, formation energy -2435 kJ/mol

### KCeNb2O6
Space group Fm-3m (No. 225), 40 atoms in the conventional cell
Cell: a = 7.998 Å
K ×4 at 0.5000 0.5000 0.0000; neighbours 12 O at 2.83 Å
Ce ×4 at 0.0000 0.5000 0.0000; neighbours 12 O at 2.83 Å
Nb ×8 at 0.7500 0.2500 0.7500; neighbours 6 O at 2.00 Å
O ×24 at 0.7500 0.2500 0.0000; neighbours 2 Nb at 2.00 Å, 2 Ce at 2.83 Å, 2 K at 2.83 Å
Volume 127.9 Å³ per formula unit, formation energy -2815 kJ/mol

### KSrCeNbO6
Space group F-43m (No. 216), 40 atoms in the conventional cell
Cell: a = 8.368 Å
K ×4 at 0.0000 0.0000 0.0000; neighbours 12 O at 2.96 Å
Sr ×4 at 0.5000 0.5000 0.5000; neighbours 12 O at 2.96 Å
Ce ×4 at 0.7500 0.2500 0.2500; neighbours 6 O at 2.21 Å
Nb ×4 at 0.2500 0.2500 0.2500; neighbours 6 O at 1.98 Å
O ×24 at 0.0135 0.2500 0.2500; neighbours 1 Nb at 1.98 Å, 1 Ce at 2.21 Å, 2 Sr at 2.96 Å, 2 K at 2.96 Å
Volume 146.5 Å³ per formula unit, formation energy -2991 kJ/mol